# Crystal structure (computed, machine-learned potential, ±0.05 eV/atom)

### PtAg
Space group R-3m (No. 166), 6 atoms in the conventional cell
Cell: a = 2.762 Å, c = 14.114 Å
Ag ×3; neighbours 6 Ag at 2.76 Å, 6 Pt at 2.84 Å
Pt ×3; neighbours 6 Pt at 2.76 Å, 6 Ag at 2.84 Å
Volume 31.1 Å³ per formula unit, formation energy -0.034 eV/atom